Crystal structures (calculated, from a machine-learned potential, ±0.03 eV per atom)

### LiMn3O5F
Space group P1 (No. 1), 10 atoms in the conventional cell
Cell: a = 4.899 Å, b = 4.971 Å, c = 5.375 Å, α = 114.83 °, β = 90.95 °, γ = 119.46 °
Li ×1; neighbours 4 O at 1.92–2.32 Å, 1 F at 1.93 Å
Mn ×1; neighbours 5 O at 2.04–2.19 Å, 1 F at 2.45 Å
Mn ×1; neighbours 5 O at 1.83–1.92 Å, 1 F at 2.01 Å, 2 Mn at 2.79 Å
Mn ×1; neighbours 5 O at 1.81–1.90 Å, 1 F at 2.04 Å, 2 Mn at 2.79 Å
O ×1; neighbours 3 Mn at 1.87–2.04 Å
O ×1; neighbours 3 Mn at 1.87–2.16 Å, 1 Li at 1.99 Å
O ×1; neighbours 3 Mn at 1.87–2.19 Å, 1 Li at 1.92 Å
O ×1; neighbours 3 Mn at 1.81–2.06 Å, 1 Li at 2.23 Å
O ×1; neighbours 3 Mn at 1.83–2.05 Å, 1 Li at 2.32 Å
F ×1; neighbours 1 Li at 1.93 Å, 3 Mn at 2.01–2.45 Å
Volume 99.2 Å³ per formula unit, formation energy -21.18 eV per formula unit

### Li4MnO3F
Space group Cmc2_1 (No. 36), 36 atoms in the conventional cell
Cell: a = 8.085 Å, b = 6.906 Å, c = 6.325 Å
Li ×8; neighbours 3 O at 1.89–1.94 Å, 1 F at 1.99 Å
Li ×8; neighbours 3 O at 1.91–1.95 Å, 1 F at 2.00 Å
Mn ×4; neighbours 3 O at 1.81–1.84 Å, 1 F at 2.16 Å
O ×4; neighbours 1 Mn at 1.81 Å, 4 Li at 1.94 Å
O ×8; neighbours 1 Mn at 1.84 Å, 4 Li at 1.89–1.95 Å
F ×4; neighbours 4 Li at 1.99 Å, 1 Mn at 2.16 Å
Volume 88.3 Å³ per formula unit, formation energy -20.30 eV per formula unit

### Li4Mn3OF11
Space group P1 (No. 1), 19 atoms in the conventional cell
Cell: a = 5.403 Å, b = 6.023 Å, c = 6.761 Å, α = 107.21 °, β = 94.92 °, γ = 100.55 °
Li ×1; neighbours 5 F at 1.92–2.27 Å, 1 O at 2.36 Å
Li ×1; neighbours 4 F at 1.80–1.94 Å
Li ×1; neighbours 5 F at 1.79–2.06 Å
Li ×1; neighbours 5 F at 1.89–2.20 Å
Mn ×1; neighbours 1 O at 1.85 Å, 5 F at 1.85–2.17 Å
Mn ×1; neighbours 5 F at 1.79–2.19 Å, 1 O at 2.26 Å
Mn ×1; neighbours 5 F at 1.83–2.24 Å, 1 O at 1.88 Å
O ×1; neighbours 3 Mn at 1.85–2.26 Å, 1 Li at 2.36 Å
F ×1; neighbours 1 Mn at 1.89 Å, 2 Li at 1.89 Å
F ×1; neighbours 2 Mn at 1.92–1.98 Å, 1 Li at 2.19 Å
F ×1; neighbours 1 Mn at 1.79 Å, 1 Li at 1.80 Å
F ×1; neighbours 1 Mn at 1.83 Å, 2 Li at 1.92–2.14 Å
F ×1; neighbours 3 Li at 1.86–1.98 Å, 1 Mn at 2.08 Å
F ×1; neighbours 1 Mn at 1.88 Å, 2 Li at 1.94–1.99 Å
F ×1; neighbours 1 Mn at 1.85 Å, 3 Li at 1.90–2.27 Å
F ×1; neighbours 1 Mn at 1.79 Å, 1 Li at 1.79 Å
F ×1; neighbours 2 Mn at 1.87–2.24 Å, 2 Li at 2.04–2.20 Å
F ×1; neighbours 2 Li at 1.85–1.92 Å, 1 Mn at 1.89 Å
F ×1; neighbours 3 Mn at 2.10–2.19 Å
Volume 204.3 Å³ per formula unit, formation energy -54.07 eV per formula unit

### Li3Mn2OF5
Space group F222 (No. 22), 88 atoms in the conventional cell
Cell: a = 6.049 Å, b = 8.355 Å, c = 17.952 Å
Li ×8; neighbours 4 F at 2.03–2.33 Å, 2 O at 2.03 Å
Li ×8; neighbours 6 F at 1.90–2.32 Å
Li ×4; neighbours 6 F at 2.04–2.10 Å
Li ×4; neighbours 2 O at 2.09 Å, 4 F at 2.14 Å
Mn ×8; neighbours 2 O at 2.09 Å, 4 F at 2.16–2.18 Å
Mn ×4; neighbours 6 F at 2.08–2.13 Å
Mn ×4; neighbours 2 O at 2.09 Å, 4 F at 2.13 Å
O ×8; neighbours 3 Li at 2.03–2.09 Å, 3 Mn at 2.09 Å
F ×16; neighbours 3 Li at 1.90–2.33 Å, 2 Mn at 2.13–2.18 Å
F ×16; neighbours 3 Li at 2.03–2.32 Å, 2 Mn at 2.13–2.16 Å
F ×8; neighbours 3 Li at 1.94–2.10 Å, 1 Mn at 2.08 Å
Volume 113.4 Å³ per formula unit, formation energy -31.07 eV per formula unit

### Li8MnO4F2
Space group P-1 (No. 2), 30 atoms in the conventional cell
Cell: a = 5.404 Å, b = 5.465 Å, c = 10.810 Å, α = 89.10 °, β = 75.58 °, γ = 60.99 °
Li ×2; neighbours 1 F at 1.88 Å, 3 O at 1.88–2.07 Å
Li ×2; neighbours 3 O at 1.90–1.97 Å, 1 F at 1.91 Å
Li ×2; neighbours 3 O at 1.88–2.01 Å, 1 F at 1.93 Å
Li ×2; neighbours 4 O at 1.96–2.31 Å
Li ×2; neighbours 3 O at 1.93–1.99 Å
Li ×2; neighbours 3 O at 1.90–1.96 Å, 1 F at 1.95 Å
Li ×2; neighbours 2 O at 1.85–1.90 Å, 2 F at 1.93 Å
Li ×2; neighbours 2 F at 1.83–2.00 Å, 2 O at 1.87 Å
Mn ×1; neighbours 4 O at 2.17 Å, 2 F at 2.29 Å
Mn ×1; neighbours 4 O at 2.08–2.20 Å, 2 F at 2.42 Å
O ×2; neighbours 6 Li at 1.87–2.16 Å, 1 Mn at 2.17 Å
O ×2; neighbours 6 Li at 1.87–2.31 Å, 1 Mn at 2.17 Å
O ×2; neighbours 6 Li at 1.90–2.01 Å, 1 Mn at 2.20 Å
O ×2; neighbours 5 Li at 1.85–1.96 Å, 1 Mn at 2.08 Å
F ×2; neighbours 4 Li at 1.83–1.95 Å, 1 Mn at 2.29 Å
F ×2; neighbours 4 Li at 1.88–2.00 Å, 1 Mn at 2.42 Å
Volume 134.1 Å³ per formula unit, formation energy -34.46 eV per formula unit

### LiMn2OF3
Space group P2_1/c (No. 14), 28 atoms in the conventional cell
Cell: a = 6.229 Å, b = 8.671 Å, c = 6.212 Å, β = 90.17 °
Li ×4; neighbours 1 O at 1.95 Å, 5 F at 2.06–2.21 Å
Mn ×4; neighbours 1 O at 1.93 Å, 3 F at 2.05 Å
Mn ×2; neighbours 2 O at 2.02 Å, 4 F at 2.21–2.23 Å
Mn ×2; neighbours 2 O at 2.02 Å, 4 F at 2.20–2.23 Å
O ×4; neighbours 3 Mn at 1.93–2.02 Å, 1 Li at 1.95 Å
F ×4; neighbours 3 Mn at 2.06–2.23 Å, 1 Li at 2.15 Å
F ×4; neighbours 2 Mn at 2.05–2.20 Å, 2 Li at 2.06–2.21 Å
F ×4; neighbours 2 Mn at 2.05–2.21 Å, 2 Li at 2.07–2.21 Å
Volume 83.9 Å³ per formula unit, formation energy -18.73 eV per formula unit

### Li5MnOF5
Space group P3m1 (No. 156), 12 atoms in the conventional cell
Cell: a = 3.240 Å, c = 14.140 Å
Li ×1; neighbours 4 F at 1.84–1.92 Å
Li ×1; neighbours 4 F at 1.84–1.92 Å
Li ×1; neighbours 4 F at 1.84–1.92 Å
Li ×1; neighbours 4 F at 1.84–1.92 Å
Li ×1; neighbours 3 F at 1.92 Å, 1 O at 1.96 Å
Mn ×1; neighbours 3 O at 1.93 Å, 1 F at 2.24 Å
O ×1; neighbours 3 Mn at 1.93 Å, 1 Li at 1.96 Å
F ×1; neighbours 4 Li at 1.84–1.92 Å
F ×1; neighbours 3 Li at 1.92 Å, 1 Mn at 2.24 Å
F ×1; neighbours 4 Li at 1.84–1.92 Å
F ×1; neighbours 4 Li at 1.84–1.92 Å
F ×1; neighbours 4 Li at 1.84–1.92 Å
Volume 128.6 Å³ per formula unit, formation energy -35.22 eV per formula unit

### LiMn2OF3
Space group Pnma (No. 62), 28 atoms in the conventional cell
Cell: a = 6.235 Å, b = 6.160 Å, c = 8.908 Å
Li ×4; neighbours 1 O at 1.93 Å, 3 F at 2.01–2.07 Å
Mn ×4; neighbours 2 O at 2.01 Å, 4 F at 2.24–2.27 Å
Mn ×4; neighbours 1 O at 2.00 Å, 5 F at 2.14–2.20 Å
O ×4; neighbours 1 Li at 1.93 Å, 3 Mn at 2.00–2.01 Å
F ×4; neighbours 1 Li at 2.07 Å, 3 Mn at 2.16–2.24 Å
F ×8; neighbours 1 Li at 2.01 Å, 3 Mn at 2.14–2.27 Å
Volume 85.5 Å³ per formula unit, formation energy -18.63 eV per formula unit

Crystal structures (±0.7 kcal/mol per atom)

### Li4MnOF4
Space group I4/m (No. 87), 20 atoms in the conventional cell
Cell: a = 6.670 Å, c = 4.017 Å
Li ×8; neighbours 5 F at 1.95–2.21 Å, 1 O at 2.02 Å
Mn ×2; neighbours 2 O at 2.01 Å, 4 F at 2.19 Å
O ×2; neighbours 2 Mn at 2.01 Å, 4 Li at 2.02 Å
F ×8; neighbours 5 Li at 1.95–2.21 Å, 1 Mn at 2.19 Å
Volume 89.4 Å³ per formula unit, formation energy -662 kcal/mol

### LiMnOF2
Space group Pc (No. 7), 40 atoms in the conventional cell
Cell: a = 10.251 Å, b = 8.657 Å, c = 5.102 Å, β = 103.19 °
Li ×2; neighbours 3 F at 1.88–1.93 Å, 1 O at 1.92 Å
Li ×2; neighbours 3 F at 1.89–1.97 Å, 1 O at 1.95 Å
Li ×2; neighbours 3 F at 1.79–1.85 Å, 1 O at 1.90 Å
Li ×2; neighbours 3 F at 1.78–1.84 Å, 1 O at 1.93 Å
Mn ×2; neighbours 6 O at 1.80–2.04 Å
Mn ×2; neighbours 4 O at 1.87–1.90 Å, 2 F at 1.92 Å
Mn ×2; neighbours 6 F at 1.99–2.40 Å
Mn ×2; neighbours 6 F at 2.00–2.18 Å
O ×2; neighbours 2 Mn at 1.80–1.87 Å, 1 Li at 1.92 Å
O ×2; neighbours 3 Mn at 1.87–2.04 Å, 1 Li at 1.93 Å
O ×2; neighbours 2 Mn at 1.82–1.90 Å, 1 Li at 1.95 Å
O ×2; neighbours 3 Mn at 1.87–2.01 Å, 1 Li at 1.90 Å
F ×2; neighbours 2 Li at 1.89–1.93 Å, 1 Mn at 1.92 Å
F ×2; neighbours 2 Li at 1.89 Å, 1 Mn at 1.92 Å
F ×2; neighbours 2 Li at 1.81–1.85 Å, 2 Mn at 2.05–2.40 Å
F ×2; neighbours 1 Li at 1.97 Å, 3 Mn at 2.11–2.38 Å
F ×2; neighbours 1 Li at 1.79 Å, 2 Mn at 2.02 Å
F ×2; neighbours 2 Li at 1.78–1.84 Å, 1 Mn at 1.99 Å
F ×2; neighbours 1 Li at 1.88 Å, 2 Mn at 2.08–2.09 Å
F ×2; neighbours 1 Li at 1.83 Å, 2 Mn at 2.00–2.09 Å
Volume 55.1 Å³ per formula unit, formation energy -303 kcal/mol

### Li4Mn5O9F
Space group P1 (No. 1), 19 atoms in the conventional cell
Cell: a = 5.053 Å, b = 5.285 Å, c = 7.709 Å, α = 106.27 °, β = 103.10 °, γ = 102.33 °
Li ×1; neighbours 6 O at 2.10–2.47 Å
Li ×1; neighbours 4 O at 1.91–2.20 Å, 1 F at 2.01 Å
Li ×1; neighbours 1 F at 1.97 Å, 4 O at 2.06–2.20 Å
Li ×1; neighbours 5 O at 1.96–2.31 Å, 1 F at 2.15 Å
Mn ×1; neighbours 6 O at 1.93–2.27 Å
Mn ×1; neighbours 5 O at 1.87–2.06 Å, 1 F at 2.31 Å
Mn ×1; neighbours 6 O at 1.89–2.28 Å
Mn ×1; neighbours 5 O at 1.88–2.18 Å, 1 F at 2.41 Å
Mn ×1; neighbours 5 O at 1.93–2.07 Å, 1 F at 2.27 Å
O ×1; neighbours 3 Mn at 1.94–2.05 Å, 2 Li at 2.05–2.47 Å
O ×1; neighbours 3 Mn at 1.89–2.28 Å, 2 Li at 2.01–2.10 Å
O ×1; neighbours 3 Mn at 1.95–2.27 Å, 3 Li at 2.06–2.20 Å
O ×1; neighbours 3 Mn at 1.95–1.97 Å, 2 Li at 2.19 Å
O ×1; neighbours 3 Mn at 1.87–2.21 Å, 2 Li at 2.07–2.19 Å
O ×1; neighbours 3 Mn at 1.89–2.11 Å, 2 Li at 1.91–2.16 Å
O ×1; neighbours 3 Mn at 1.94–2.18 Å, 3 Li at 2.13–2.17 Å
O ×1; neighbours 3 Mn at 1.95–1.98 Å, 2 Li at 2.08–2.31 Å
O ×1; neighbours 3 Mn at 1.88–2.07 Å, 1 Li at 1.96 Å
F ×1; neighbours 3 Li at 1.97–2.15 Å, 3 Mn at 2.27–2.41 Å
Volume 183.8 Å³ per formula unit, formation energy -961 kcal/mol